Crystal structures (computed, machine-learned potential, ±1.2 kcal/mol per atom)

### Na5Fe2C2P2O14
Space group P1 (No. 1), 50 atoms in the conventional cell
Cell: a = 5.138 Å, b = 10.624 Å, c = 11.345 Å, α = 107.34 °, β = 90.63 °, γ = 90.01 °
Na ×1 at 0.7781 0.9439 0.8584; neighbours 7 O at 2.22–2.86 Å
Na ×1 at 0.7641 0.4172 0.3319; neighbours 6 O at 2.34–2.79 Å
Na ×1 at 0.2408 0.8800 0.6236; neighbours 7 O at 2.27–2.87 Å
Na ×1 at 0.2481 0.3701 0.1098; neighbours 7 O at 2.23–2.82 Å
Na ×1 at 0.7481 0.1322 0.3882; neighbours 7 O at 2.23–2.76 Å
Na ×1 at 0.7545 0.6243 0.8799; neighbours 7 O at 2.29–2.82 Å
Na ×1 at 0.7461 0.3781 0.6452; neighbours 7 O at 2.26–2.86 Å
Na ×1 at 0.7528 0.8815 0.1468; neighbours 7 O at 2.24–2.81 Å
Na ×1 at 0.2416 0.1064 0.1762; neighbours 7 O at 2.29–2.72 Å
Na ×1 at 0.2431 0.5760 0.6446; neighbours 6 O at 2.29–2.79 Å
Fe ×1 at 0.7766 0.2837 0.9382; neighbours 6 O at 1.99–2.27 Å
Fe ×1 at 0.2218 0.2072 0.5588; neighbours 6 O at 1.98–2.24 Å
Fe ×1 at 0.7828 0.7894 0.4423; neighbours 6 O at 1.96–2.14 Å
Fe ×1 at 0.2213 0.7020 0.0557; neighbours 6 O at 1.91–2.15 Å
P ×1 at 0.7000 0.0770 0.6556; neighbours 4 O at 1.52–1.55 Å
P ×1 at 0.7121 0.5795 0.1607; neighbours 4 O at 1.52–1.55 Å
P ×1 at 0.2869 0.9177 0.3378; neighbours 4 O at 1.52–1.55 Å
P ×1 at 0.2867 0.4229 0.8391; neighbours 4 O at 1.51–1.56 Å
C ×1 at 0.7285 0.6579 0.5908; neighbours 3 O at 1.27–1.29 Å
C ×1 at 0.7277 0.1529 0.0964; neighbours 3 O at 1.28 Å
C ×1 at 0.2726 0.3401 0.4046; neighbours 3 O at 1.26–1.30 Å
C ×1 at 0.2825 0.8388 0.9121; neighbours 3 O at 1.24–1.31 Å
O ×1 at 0.3177 0.8782 0.8206; neighbours 1 C at 1.24 Å, 3 Na at 2.27–2.86 Å
O ×1 at 0.2962 0.3659 0.3038; neighbours 1 C at 1.26 Å, 4 Na at 2.23–2.79 Å
O ×1 at 0.9533 0.6802 0.5509; neighbours 1 C at 1.29 Å, 1 Fe at 2.11 Å, 2 Na at 2.29–2.51 Å
O ×1 at 0.9491 0.1695 0.0514; neighbours 1 C at 1.29 Å, 1 Fe at 2.19 Å, 3 Na at 2.29–2.85 Å
O ×1 at 0.5300 0.6954 0.5397; neighbours 1 C at 1.29 Å, 1 Fe at 2.14 Å, 2 Na at 2.42–2.48 Å
O ×1 at 0.5224 0.1872 0.0497; neighbours 1 C at 1.28 Å, 1 Fe at 2.27 Å, 2 Na at 2.34–2.38 Å
O ×1 at 0.7592 0.1217 0.7934; neighbours 1 P at 1.52 Å, 1 Fe at 1.99 Å, 1 Na at 2.22 Å
O ×1 at 0.7645 0.6296 0.2999; neighbours 1 P at 1.53 Å, 1 Fe at 1.97 Å, 1 Na at 2.39 Å
O ×1 at 0.7863 0.9309 0.6074; neighbours 1 P at 1.55 Å, 1 Fe at 2.02 Å, 3 Na at 2.41–2.87 Å
O ×1 at 0.7824 0.4342 0.1171; neighbours 1 P at 1.52 Å, 1 Fe at 2.18 Å, 3 Na at 2.48–2.82 Å
O ×1 at 0.1331 0.8430 0.4099; neighbours 1 P at 1.52 Å, 1 Fe at 1.96 Å, 1 Na at 2.40 Å
O ×1 at 0.1443 0.3471 0.9117; neighbours 1 P at 1.51 Å, 1 Fe at 2.06 Å, 1 Na at 2.25 Å
O ×1 at 0.4074 0.0824 0.6293; neighbours 1 P at 1.53 Å, 1 Fe at 1.98 Å, 1 Na at 2.30 Å
O ×1 at 0.4210 0.5963 0.1331; neighbours 1 P at 1.55 Å, 1 Fe at 1.91 Å, 1 Na at 2.50 Å
O ×1 at 0.5827 0.8966 0.3549; neighbours 1 P at 1.55 Å, 1 Fe at 2.00 Å, 2 Na at 2.49–2.56 Å
O ×1 at 0.5843 0.4094 0.8498; neighbours 1 P at 1.54 Å, 1 Fe at 2.13 Å, 2 Na at 2.37–2.40 Å
O ×1 at 0.8423 0.1610 0.5881; neighbours 1 P at 1.53 Å, 1 Fe at 2.06 Å, 2 Na at 2.24–2.26 Å
O ×1 at 0.8634 0.6615 0.0920; neighbours 1 P at 1.55 Å, 1 Fe at 1.96 Å, 2 Na at 2.31–2.38 Å
O ×1 at 0.2276 0.0652 0.3775; neighbours 1 P at 1.53 Å, 1 Fe at 2.16 Å, 3 Na at 2.45–2.76 Å
O ×1 at 0.2183 0.5729 0.8874; neighbours 1 P at 1.56 Å, 1 Fe at 1.99 Å, 3 Na at 2.45–2.82 Å
O ×1 at 0.2218 0.8685 0.1982; neighbours 1 P at 1.55 Å, 1 Fe at 2.01 Å, 3 Na at 2.49–2.81 Å
O ×1 at 0.2052 0.3834 0.7019; neighbours 1 P at 1.54 Å, 1 Fe at 2.08 Å, 3 Na at 2.33–2.86 Å
O ×1 at 0.4749 0.3210 0.4667; neighbours 1 C at 1.30 Å, 1 Fe at 2.24 Å, 3 Na at 2.37–2.56 Å
O ×1 at 0.4766 0.8060 0.9730; neighbours 1 C at 1.31 Å, 1 Fe at 2.11 Å, 3 Na at 2.35–2.72 Å
O ×1 at 0.0462 0.3284 0.4497; neighbours 1 C at 1.30 Å, 1 Fe at 2.22 Å, 3 Na at 2.34–2.64 Å
O ×1 at 0.0527 0.8236 0.9535; neighbours 1 C at 1.30 Å, 1 Fe at 2.15 Å, 3 Na at 2.36–2.61 Å
O ×1 at 0.7150 0.1003 0.1851; neighbours 1 C at 1.29 Å, 4 Na at 2.23–2.71 Å
O ×1 at 0.7060 0.6005 0.6736; neighbours 1 C at 1.27 Å, 4 Na at 2.29–2.79 Å
Volume 295.6 Å³ per formula unit, formation energy -1237 kcal/mol

### TmMnGe
Space group P-62m (No. 189), 9 atoms in the conventional cell
Cell: a = 6.956 Å, c = 4.063 Å
Tm ×3 at 0.0000 0.5854 0.0000; neighbours 5 Ge at 2.88–2.92 Å, 6 Mn at 3.15–3.23 Å, 6 Tm at 3.63–4.06 Å
Mn ×3 at 0.7604 0.7604 0.5000; neighbours 4 Ge at 2.63–2.70 Å, 2 Mn at 2.89 Å, 6 Tm at 3.15–3.23 Å
Ge ×2 at 0.3333 0.6667 0.5000; neighbours 3 Mn at 2.70 Å, 6 Tm at 2.92 Å
Ge ×1 at 0.0000 0.0000 0.0000; neighbours 6 Mn at 2.63 Å, 3 Tm at 2.88 Å
Volume 56.7 Å³ per formula unit, formation energy -47 kcal/mol
Same arrangement of atoms: SmIrSn, TmAgPb, PrNiZn, YbAgGe

### Ag2MgSc2O6
Space group Amm2 (No. 38), 22 atoms in the conventional cell
Cell: a = 3.232 Å, b = 10.537 Å, c = 7.709 Å
Mg ×2 at 0.0000 0.5000 0.6842; neighbours 6 O at 2.07–2.30 Å
Sc ×4 at 0.0000 0.7656 0.7765; neighbours 6 O at 2.05–2.24 Å
Ag ×2 at 0.5000 0.5000 0.0103; neighbours 4 O at 1.96 Å
Ag ×2 at 0.5000 0.5000 0.4273; neighbours 6 O at 2.33–2.45 Å
O ×4 at 0.5000 0.6209 0.8160; neighbours 1 Ag at 1.97 Å, 2 Sc at 2.24 Å, 2 Mg at 2.30 Å
O ×4 at 0.0000 0.1592 0.0276; neighbours 1 Mg at 2.07 Å, 2 Sc at 2.09–2.22 Å, 2 Ag at 2.45 Å
O ×4 at 0.5000 0.3664 0.1872; neighbours 2 Ag at 1.96–2.33 Å, 2 Sc at 2.05 Å
Volume 131.3 Å³ per formula unit, formation energy -540 kcal/mol